Crystal structures (calculated, from a machine-learned potential, ±0.03 eV per atom)

Ba2YI7
Space group P2_1/c (No. 14), 40 atoms in the conventional cell
Cell: a = 8.474 Å, b = 14.301 Å, c = 16.595 Å, β = 116.96 °
Ba ×4 at 0.7468 0.2437 0.0203; neighbours 7 I at 3.30–3.58 Å
Ba ×4 at 0.3627 0.3838 0.7076; neighbours 7 I at 3.29–3.58 Å
Y ×4 at 0.0037 0.7048 0.1839; neighbours 6 I at 2.99–3.06 Å
I ×4 at 0.0631 0.5594 0.3256; neighbours 1 Y at 3.01 Å, 2 Ba at 3.49–3.51 Å
I ×4 at 0.8730 0.8213 0.2930; neighbours 1 Y at 3.02 Å, 2 Ba at 3.49–3.55 Å
I ×4 at 0.6374 0.2941 0.1955; neighbours 1 Y at 3.06 Å, 2 Ba at 3.50 Å
I ×4 at 0.7995 0.4199 0.8870; neighbours 1 Y at 3.02 Å, 2 Ba at 3.51–3.58 Å
I ×4 at 0.5533 0.0590 0.8959; neighbours 2 Ba at 3.29 Å
I ×4 at 0.9106 0.8332 0.0267; neighbours 1 Y at 2.99 Å, 2 Ba at 3.51–3.58 Å
I ×4 at 0.3565 0.3845 0.9187; neighbours 1 Y at 3.02 Å, 2 Ba at 3.53–3.58 Å
Volume 448.2 Å³ per formula unit, formation energy -18.54 eV per formula unit

Ba3Y2I12
Space group P2_1/c (No. 14), 68 atoms in the conventional cell
Cell: a = 13.524 Å, b = 14.174 Å, c = 18.523 Å, β = 120.85 °
Ba ×4 at 0.8005 0.2114 0.9407; neighbours 7 I at 3.40–3.59 Å
Ba ×4 at 0.1824 0.1347 0.3739; neighbours 8 I at 3.41–3.71 Å
Ba ×4 at 0.4099 0.3271 0.6267; neighbours 8 I at 3.42–4.50 Å
Y ×4 at 0.1254 0.4899 0.3726; neighbours 6 I at 2.92–3.12 Å
Y ×4 at 0.5997 0.5156 0.8634; neighbours 6 I at 2.95–3.09 Å
I ×4 at 0.3206 0.6289 0.4439; neighbours 1 Y at 3.00 Å, 2 Ba at 3.49–4.50 Å
I ×4 at 0.8026 0.6557 0.9300; neighbours 1 Y at 3.09 Å, 2 Ba at 3.49–3.55 Å
I ×4 at 0.0334 0.8167 0.1575; neighbours 1 Y at 3.12 Å, 2 Ba at 3.57–3.71 Å
I ×4 at 0.6177 0.9009 0.7022; neighbours 1 Y at 3.02 Å, 2 Ba at 3.53–3.67 Å
I ×4 at 0.0225 0.1629 0.1538; neighbours 1 Y at 3.04 Å, 2 Ba at 3.52–3.59 Å
I ×4 at 0.3138 0.3515 0.4094; neighbours 1 Y at 3.00 Å, 2 Ba at 3.44–3.56 Å
I ×4 at 0.4804 0.1358 0.5465; neighbours 1 Y at 2.95 Å, 2 Ba at 3.45–3.64 Å
I ×4 at 0.6847 0.3821 0.7810; neighbours 1 Y at 3.01 Å, 2 Ba at 3.42–3.51 Å
I ×4 at 0.5156 0.1388 0.7896; neighbours 1 Y at 3.00 Å, 2 Ba at 3.56–3.72 Å
I ×4 at 0.7436 0.4085 0.0224; neighbours 1 Y at 2.98 Å, 2 Ba at 3.45–3.61 Å
I ×4 at 0.9512 0.9880 0.3064; neighbours 1 Y at 2.92 Å, 1 Ba at 3.41 Å
I ×4 at 0.1725 0.4723 0.5508; neighbours 1 Y at 3.03 Å, 2 Ba at 3.40–3.45 Å
Volume 762.1 Å³ per formula unit, formation energy -31.05 eV per formula unit

Ba2YI7
Space group P2_1 (No. 4), 40 atoms in the conventional cell
Cell: a = 8.089 Å, b = 14.776 Å, c = 14.553 Å, β = 101.60 °
Ba ×2 at 0.7536 0.5403 0.2206; neighbours 8 I at 3.42–3.86 Å
Ba ×2 at 0.7669 0.1270 0.3582; neighbours 8 I at 3.42–3.59 Å
Ba ×2 at 0.7641 0.7927 0.8537; neighbours 8 I at 3.43–3.77 Å
Ba ×2 at 0.7153 0.3628 0.7548; neighbours 8 I at 3.46–3.89 Å
Y ×2 at 0.8459 0.8436 0.4486; neighbours 6 I at 2.97–3.03 Å
Y ×2 at 0.8232 0.0797 0.9473; neighbours 6 I at 2.96–3.03 Å
I ×2 at 0.9316 0.7151 0.1019; neighbours 1 Y at 3.00 Å, 3 Ba at 3.57–3.86 Å
I ×2 at 0.9098 0.4342 0.0111; neighbours 1 Y at 3.02 Å, 3 Ba at 3.62–3.89 Å
I ×2 at 0.9389 0.5005 0.4720; neighbours 1 Y at 2.99 Å, 2 Ba at 3.59–3.71 Å
I ×2 at 0.8804 0.1608 0.1370; neighbours 1 Y at 2.96 Å, 2 Ba at 3.45–3.56 Å
I ×2 at 0.8500 0.2374 0.5789; neighbours 1 Y at 3.01 Å, 2 Ba at 3.51–3.54 Å
I ×2 at 0.8542 0.7498 0.6304; neighbours 1 Y at 2.97 Å, 2 Ba at 3.53 Å
I ×2 at 0.8567 0.9214 0.2573; neighbours 1 Y at 3.03 Å, 2 Ba at 3.51–3.61 Å
I ×2 at 0.7961 0.0118 0.7487; neighbours 1 Y at 3.03 Å, 2 Ba at 3.60 Å
I ×2 at 0.6166 0.3382 0.2918; neighbours 3 Ba at 3.42–3.43 Å
I ×2 at 0.5992 0.5798 0.8053; neighbours 3 Ba at 3.43–3.48 Å
I ×2 at 0.6040 0.6973 0.3650; neighbours 1 Y at 3.01 Å, 2 Ba at 3.50–3.73 Å
I ×2 at 0.4532 0.7159 0.0988; neighbours 1 Y at 2.98 Å, 2 Ba at 3.50–3.75 Å
I ×2 at 0.5382 0.9572 0.4532; neighbours 1 Y at 3.01 Å, 2 Ba at 3.56–3.58 Å
I ×2 at 0.4385 0.4476 0.0266; neighbours 1 Y at 2.96 Å, 2 Ba at 3.48–3.67 Å
Volume 426.0 Å³ per formula unit, formation energy -18.84 eV per formula unit


Crystal structures (±5 kJ/mol per atom)

### BaYI5
Space group P2_12_12_1 (No. 19), 28 atoms in the conventional cell
Cell: a = 7.310 Å, b = 8.325 Å, c = 19.283 Å
Ba ×4 at 0.7542 0.1677 0.1797
Y ×4 at 0.3630 0.6184 0.0861
I ×4 at 0.1357 0.3880 0.1645
I ×4 at 0.6063 0.6000 0.2103
I ×4 at 0.1189 0.8645 0.1526
I ×4 at 0.5995 0.3691 0.0268
I ×4 at 0.6100 0.8958 0.0404
Volume 293.4 Å³ per formula unit, formation energy -1186 kJ/mol

---

### Ba3Y2I12
Space group P2_1/c (No. 14), 68 atoms in the conventional cell
Cell: a = 13.677 Å, b = 13.833 Å, c = 19.713 Å, β = 129.50 °
Ba ×4 at 0.6752 0.2868 0.2041
Ba ×4 at 0.7752 0.9170 0.3160
Ba ×4 at 0.7669 0.5269 0.4577
Y ×4 at 0.3406 0.6541 0.0414
Y ×4 at 0.1783 0.3165 0.8612
I ×4 at 0.5389 0.7101 0.0252
I ×4 at 0.9126 0.3947 0.4012
I ×4 at 0.5489 0.0581 0.1400
I ×4 at 0.8865 0.0975 0.4831
I ×4 at 0.1684 0.3211 0.7054
I ×4 at 0.0680 0.8745 0.6895
I ×4 at 0.2319 0.5359 0.8748
I ×4 at 0.5046 0.5028 0.1726
I ×4 at 0.2128 0.8251 0.9268
I ×4 at 0.1522 0.1051 0.8368
I ×4 at 0.2489 0.2807 0.0421
I ×4 at 0.4566 0.7924 0.1911
Volume 719.5 Å³ per formula unit, formation energy -2990 kJ/mol

---

### Ba9In4
Space group I4/m (No. 87), 26 atoms in the conventional cell
Cell: a = 13.895 Å, c = 5.916 Å
Ba ×2 at 0.5000 0.5000 0.0000
Ba ×8 at 0.1086 0.8124 0.0000
Ba ×8 at 0.8862 0.3719 0.5000
In ×8 at 0.2625 0.6007 0.0000
Volume 571.1 Å³ per formula unit, formation energy -429 kJ/mol

---

### BaIrIn4
Space group Pmma (No. 51), 12 atoms in the conventional cell
Cell: a = 8.528 Å, b = 4.390 Å, c = 7.854 Å
Ba ×2 at 0.7500 0.0000 0.6107
In ×2 at 0.7500 0.5000 0.9471
In ×4 at 0.0683 0.5000 0.6989
In ×2 at 0.5000 0.0000 0.0000
Ir ×2 at 0.2500 0.0000 0.8135
Volume 147.0 Å³ per formula unit, formation energy -267 kJ/mol

---

### Ba3InIrRuO9
Space group P6_3mc (No. 186), 30 atoms in the conventional cell
Cell: a = 5.797 Å, c = 14.276 Å
Ba ×2 at 0.0000 0.0000 0.2489
Ba ×2 at 0.6667 0.3333 0.9129
Ba ×2 at 0.3333 0.6667 0.0900
In ×2 at 0.0000 0.0000 0.0002
Ir ×2 at 0.6667 0.3333 0.1631
Ru ×2 at 0.3333 0.6667 0.8387
O ×6 at 0.5104 0.0208 0.2516
O ×6 at 0.8269 0.6538 0.4136
O ×6 at 0.1728 0.3455 0.5835
Volume 207.7 Å³ per formula unit, formation energy -3003 kJ/mol
Same arrangement of atoms: Ba3LuIrRuO9, Ba3NdIrRuO9, Ba3TbIrRuO9, Ba3CaTiWO9

---

### KBaIn2P3O12
Space group P1 (No. 1), 152 atoms in the conventional cell
Cell: a = 10.063 Å, b = 10.085 Å, c = 20.172 Å, α = 89.99 °, β = 89.88 °, γ = 89.98 °
K: neighbours 10 to 13 O at 2.64–3.52 Å
Ba: neighbours 11 to 13 O at 2.66–3.60 Å
In: neighbours 6 O at 2.05–2.20 Å
P: neighbours 4 O at 1.51–1.55 Å
O: neighbours 1 P at 1.51–1.55 Å, 1 In at 2.05–2.20 Å, 0 to 3 Ba at 2.66–3.60 Å, 0 to 2 K at 2.64–3.52 Å
Volume 255.9 Å³ per formula unit, formation energy -4837 kJ/mol

---

### Ba3MgLaInW2O12
Space group P1 (No. 1), 20 atoms in the conventional cell
Cell: a = 5.786 Å, b = 5.845 Å, c = 9.947 Å, α = 87.59 °, β = 75.40 °, γ = 60.69 °
Ba ×1 at 0.5835 0.7084 0.1466
Ba ×1 at 0.3955 0.3159 0.8610
Ba ×1 at 0.8029 0.0824 0.3796
La ×1 at 0.3642 0.7709 0.5664
Mg ×1 at 0.0451 0.4506 0.5079
In ×1 at 0.9936 0.0086 0.9925
W ×1 at 0.7697 0.6413 0.7703
W ×1 at 0.2130 0.3839 0.2350
O ×1 at 0.7904 0.8654 0.9012
O ×1 at 0.8267 0.3790 0.8943
O ×1 at 0.3542 0.8264 0.8294
O ×1 at 0.1654 0.4944 0.6677
O ×1 at 0.7445 0.3999 0.6309
O ×1 at 0.7119 0.8639 0.6180
O ×1 at 0.2779 0.5851 0.3754
O ×1 at 0.2853 0.1064 0.3863
O ×1 at 0.8383 0.5561 0.3535
O ×1 at 0.5915 0.2047 0.1506
O ×1 at 0.1259 0.1842 0.1195
O ×1 at 0.1204 0.6724 0.1138
Volume 282.6 Å³ per formula unit, formation energy -5306 kJ/mol

---

### BaLaMnInO6
Space group Pnc2 (No. 30), 40 atoms in the conventional cell
Cell: a = 11.132 Å, b = 5.731 Å, c = 8.101 Å
Ba ×4 at 0.3811 0.7507 0.9976
La ×4 at 0.8644 0.7402 0.9984
Mn ×4 at 0.3782 0.2528 0.7371
In ×4 at 0.8730 0.2499 0.2487
O ×4 at 0.3715 0.2812 0.5132
O ×2 at 0.5000 0.5000 0.2429
O ×4 at 0.7451 0.9678 0.7266
O ×2 at 0.5000 0.0000 0.2616
O ×4 at 0.8745 0.3494 0.4989
O ×2 at 0.0000 0.5000 0.1803
O ×4 at 0.7437 0.5295 0.7785
O ×2 at 0.0000 0.0000 0.3173
Volume 129.2 Å³ per formula unit, formation energy -2556 kJ/mol